# Crystal structures (calculated, from a machine-learned potential, ±1.5 kcal/mol per atom)

ZrNiGa
Space group P-62m (No. 189), 9 atoms in the conventional cell
Cell: a = 6.834 Å, c = 3.456 Å
Zr ×3 at 0.4043 0.0000 0.0000; neighbours 5 Ni at 2.70–2.76 Å, 6 Ga at 2.88–2.98 Å, 6 Zr at 3.46–3.60 Å
Ga ×3 at 0.7414 0.0000 0.5000; neighbours 4 Ni at 2.47–2.57 Å, 6 Zr at 2.88–2.98 Å
Ni ×2 at 0.3333 0.6667 0.5000; neighbours 3 Ga at 2.57 Å, 6 Zr at 2.70 Å
Ni ×1 at 0.0000 0.0000 0.0000; neighbours 6 Ga at 2.47 Å, 3 Zr at 2.76 Å
Volume 46.6 Å³ per formula unit, formation energy -49 kcal/mol

---

Mg14TiMn
Space group P-6m2 (No. 187), 16 atoms in the conventional cell
Cell: a = 6.312 Å, c = 10.047 Å
Mg ×3 at 0.6662 0.8331 0.0000; neighbours 10 Mg at 3.13–3.16 Å, 2 Mn at 3.16 Å
Mg ×3 at 0.6712 0.8356 0.5000; neighbours 10 Mg at 3.09–3.20 Å, 2 Ti at 3.16 Å
Mg ×6 at 0.8283 0.1717 0.2508; neighbours 10 Mg at 3.06–3.25 Å, 1 Ti at 3.06 Å, 1 Mn at 3.08 Å
Mg ×2 at 0.3333 0.6667 0.2534; neighbours 12 Mg at 3.09–3.16 Å
Ti ×1 at 0.6667 0.3333 0.5000; neighbours 12 Mg at 3.06–3.16 Å
Mn ×1 at 0.6667 0.3333 0.0000; neighbours 12 Mg at 3.08–3.16 Å
Volume 346.6 Å³ per formula unit, formation energy 26 kcal/mol

---

Al17B6C18
Space group P321 (No. 150), 41 atoms in the conventional cell
Cell: a = 5.880 Å, c = 15.919 Å
Al ×6 at 0.0149 0.6730 0.6269; neighbours 4 C at 2.00–2.06 Å, 3 Al at 2.69–2.95 Å
Al ×6 at 0.3134 0.9798 0.1271; neighbours 4 C at 1.99–2.11 Å, 1 Al at 2.67 Å
Al ×2 at 0.3333 0.6667 0.9784; neighbours 4 C at 1.95–2.06 Å, 3 Al at 2.67 Å
Al ×2 at 0.3333 0.6667 0.4847; neighbours 4 C at 1.97–2.17 Å, 6 Al at 2.69–2.95 Å
Al ×1 at 0.0000 0.0000 0.5000; neighbours 3 C at 1.97 Å, 6 Al at 2.82 Å
B ×2 at 0.3333 0.6667 0.2581; neighbours 2 C at 1.43 Å
B ×2 at 0.3333 0.6667 0.7591; neighbours 2 C at 1.43 Å
B ×2 at 0.0000 0.0000 0.7460; neighbours 2 C at 1.43 Å
C ×3 at 0.0000 0.6649 0.5000; neighbours 5 Al at 1.97–2.02 Å
C ×2 at 0.3333 0.6667 0.3482; neighbours 1 B at 1.43 Å, 4 Al at 2.06–2.17 Å
C ×2 at 0.3333 0.6667 0.1679; neighbours 1 B at 1.44 Å, 3 Al at 2.01 Å
C ×2 at 0.3333 0.6667 0.8488; neighbours 1 B at 1.43 Å, 4 Al at 2.06–2.11 Å
C ×2 at 0.3333 0.6667 0.6685; neighbours 1 B at 1.44 Å, 3 Al at 2.00 Å
C ×2 at 0.0000 0.0000 0.3440; neighbours 1 B at 1.43 Å, 3 Al at 2.02 Å
C ×3 at 0.3477 0.0000 0.0000; neighbours 4 Al at 1.95–2.03 Å
C ×2 at 0.0000 0.0000 0.1636; neighbours 1 B at 1.44 Å, 3 Al at 1.99 Å
Volume 476.6 Å³ per formula unit, formation energy -87 kcal/mol

---

K2OsNCl5
Space group Pnma (No. 62), 36 atoms in the conventional cell
Cell: a = 13.005 Å, b = 9.766 Å, c = 6.747 Å
K ×8 at 0.6467 0.0003 0.3383; neighbours 10 Cl at 3.15–3.60 Å
Os ×4 at 0.5906 0.7500 0.8343; neighbours 1 N at 1.64 Å, 5 Cl at 2.36–2.61 Å
N ×4 at 0.9933 0.7500 0.5112; neighbours 1 Os at 1.64 Å
Cl ×4 at 0.9982 0.7500 0.9673; neighbours 1 Os at 2.36 Å, 4 K at 3.20–3.38 Å
Cl ×4 at 0.7495 0.2500 0.1014; neighbours 1 Os at 2.61 Å, 4 K at 3.21–3.31 Å
Cl ×8 at 0.3958 0.0094 0.1880; neighbours 1 Os at 2.36 Å, 4 K at 3.24–3.60 Å
Cl ×4 at 0.7802 0.2500 0.5804; neighbours 1 Os at 2.36 Å, 4 K at 3.15–3.41 Å
Volume 214.2 Å³ per formula unit, formation energy -245 kcal/mol

---

K2SO3
Space group P-3m1 (No. 164), 12 atoms in the conventional cell
Cell: a = 5.908 Å, c = 6.879 Å
K ×2 at 0.3333 0.6667 0.6726; neighbours 9 O at 3.00–3.12 Å
K ×1 at 0.0000 0.0000 0.5000; neighbours 6 O at 2.58 Å
K ×1 at 0.0000 0.0000 0.0000; neighbours 6 O at 2.73 Å
S ×2 at 0.3333 0.6667 0.1783; neighbours 3 O at 1.52 Å
O ×6 at 0.3942 0.1971 0.7328; neighbours 1 S at 1.52 Å, 5 K at 2.58–3.12 Å
Volume 104.0 Å³ per formula unit, formation energy -270 kcal/mol

---

V6Ni16Si7
Space group Fm-3m (No. 225), 116 atoms in the conventional cell
Cell: a = 11.009 Å
V ×24 at 0.0000 0.0000 0.6950; neighbours 8 Ni at 2.61–2.76 Å, 4 Si at 2.82 Å, 4 V at 3.04 Å
Si ×24 at 0.2500 0.2500 0.5000; neighbours 8 Ni at 2.25–2.44 Å, 4 V at 2.82 Å
Si ×4 at 0.5000 0.0000 0.5000; neighbours 8 Ni at 2.23 Å
Ni ×32 at 0.6661 0.1661 0.8339; neighbours 3 Si at 2.25 Å, 6 Ni at 2.51–2.61 Å, 3 V at 2.61 Å
Ni ×32 at 0.3829 0.1171 0.6171; neighbours 4 Si at 2.23–2.44 Å, 6 Ni at 2.51–2.58 Å, 3 V at 2.76 Å
Volume 333.6 Å³ per formula unit, formation energy -315 kcal/mol

---

HoPdZn
Space group P-62m (No. 189), 9 atoms in the conventional cell
Cell: a = 7.194 Å, c = 3.824 Å
Ho ×3 at 0.4061 0.4061 0.0000; neighbours 5 Pd at 2.90–2.92 Å, 6 Zn at 3.12–3.19 Å, 6 Ho at 3.78–3.82 Å
Zn ×3 at 0.7491 0.7491 0.5000; neighbours 4 Pd at 2.63–2.74 Å, 6 Ho at 3.12–3.19 Å
Pd ×1 at 0.0000 0.0000 0.0000; neighbours 6 Zn at 2.63 Å, 3 Ho at 2.92 Å
Pd ×2 at 0.6667 0.3333 0.5000; neighbours 3 Zn at 2.74 Å, 6 Ho at 2.90 Å
Volume 57.1 Å³ per formula unit, formation energy -54 kcal/mol

---

PuMn2Si2
Space group I4/mmm (No. 139), 10 atoms in the conventional cell
Cell: a = 3.894 Å, c = 10.467 Å
Pu ×2 at 0.5000 0.5000 0.5000; neighbours 8 Si at 3.01 Å, 8 Mn at 3.26 Å, 4 Pu at 3.89 Å
Mn ×4 at 0.5000 0.0000 0.7500; neighbours 4 Si at 2.40 Å, 4 Mn at 2.75 Å, 4 Pu at 3.26 Å
Si ×4 at 0.0000 0.0000 0.6155; neighbours 4 Mn at 2.40 Å, 1 Si at 2.42 Å, 4 Pu at 3.01 Å
Volume 79.3 Å³ per formula unit, formation energy -65 kcal/mol